# Crystal structures (computed, from a machine-learned potential, ±1.2 kcal/mol per atom)

### Ho14Ag51
Space group P-6 (No. 174), 65 atoms in the conventional cell
Cell: a = 12.536 Å, c = 9.209 Å
Ho ×3 at 0.4658 0.3271 0.5000
Ho ×3 at 0.5296 0.6700 0.5000
Ho ×3 at 0.1129 0.7302 0.0000
Ho ×3 at 0.8857 0.2859 0.0000
Ho ×2 at 0.0000 0.0000 0.6917
Ag ×6 at 0.1039 0.6672 0.6676
Ag ×6 at 0.8951 0.3369 0.6669
Ag ×6 at 0.4903 0.3747 0.8466
Ag ×6 at 0.5025 0.6176 0.8482
Ag ×3 at 0.0570 0.8212 0.5000
Ag ×3 at 0.9404 0.1808 0.5000
Ag ×1 at 0.6667 0.3333 0.0000
Ag ×1 at 0.3333 0.6667 0.0000
Ag ×6 at 0.1946 0.9232 0.7580
Ag ×6 at 0.8142 0.0747 0.7720
Ag ×2 at 0.6667 0.3333 0.6975
Ag ×2 at 0.3333 0.6667 0.6982
Ag ×3 at 0.1296 0.0063 0.0000
Volume 1253.3 Å³ per formula unit, formation energy -324 kcal/mol
Same arrangement of atoms: Tb14Ag51, Y14Ag51

### Ho2AgIn
Space group Fm-3m (No. 225), 16 atoms in the conventional cell
Cell: a = 7.305 Å
Ho ×8 at 0.7500 0.7500 0.7500
In ×4 at 0.0000 0.0000 0.5000
Ag ×4 at 0.0000 0.0000 0.0000
Volume 97.4 Å³ per formula unit, formation energy -43 kcal/mol
Same arrangement of atoms: BeFe2Si, Ba2PdTl, LiEr2Os, Yb2ZnPb

### Ho2AgIn
Space group P4/mmm (No. 123), 4 atoms in the conventional cell
Cell: a = 3.555 Å, c = 7.632 Å
Ho ×2 at 0.5000 0.5000 0.7638
In ×1 at 0.0000 0.0000 0.5000
Ag ×1 at 0.0000 0.0000 0.0000
Volume 96.4 Å³ per formula unit, formation energy -43 kcal/mol

### LiAg2Ho2W4O16
Space group Cm (No. 8), 50 atoms in the conventional cell
Cell: a = 10.185 Å, b = 10.616 Å, c = 7.244 Å, β = 128.09 °
Li ×2 at 0.9743 0.0000 0.9347
Ho ×4 at 0.4987 0.7946 0.0017
Ag ×2 at 0.2976 0.0000 0.4782
Ag ×2 at 0.6852 0.0000 0.5275
W ×2 at 0.7697 0.0000 0.0304
W ×2 at 0.2338 0.0000 0.9759
W ×4 at 0.4988 0.6635 0.5005
O ×4 at 0.7719 0.8692 0.2440
O ×4 at 0.2314 0.1257 0.7615
O ×4 at 0.5498 0.7633 0.3563
O ×4 at 0.4573 0.2372 0.6550
O ×4 at 0.1750 0.1241 0.0838
O ×4 at 0.8342 0.8766 0.9134
O ×2 at 0.0139 0.0000 0.3436
O ×2 at 0.9877 0.0000 0.6713
O ×2 at 0.4589 0.0000 0.1475
O ×2 at 0.5447 0.0000 0.8587
Volume 308.2 Å³ per formula unit, formation energy -1357 kcal/mol

### HoLuAg2
Space group Fm-3m (No. 225), 16 atoms in the conventional cell
Cell: a = 7.104 Å
Ho ×4 at 0.5000 0.5000 0.0000
Lu ×4 at 0.0000 0.5000 0.0000
Ag ×8 at 0.7500 0.2500 0.2500
Volume 89.6 Å³ per formula unit, formation energy -27 kcal/mol
Same arrangement of atoms: Hf2ReNi, ScMoTc2, Sc2RhPt, WTc2Si

### Ag2MgHo2W4O16
Space group C2/m (No. 12), 50 atoms in the conventional cell
Cell: a = 10.335 Å, b = 10.735 Å, c = 7.205 Å, β = 128.46 °
Ho ×4 at 0.5000 0.7900 0.5000
Mg ×2 at 0.5000 0.5000 0.5000
Ag ×4 at 0.3062 0.0000 0.9702
W ×4 at 0.7534 0.0000 0.5230
W ×4 at 0.5000 0.6612 0.0000
O ×8 at 0.7695 0.8710 0.7421
O ×8 at 0.5437 0.7604 0.8488
O ×8 at 0.1721 0.1212 0.5924
O ×4 at 0.0071 0.0000 0.8280
O ×4 at 0.4670 0.0000 0.6511
Volume 313.0 Å³ per formula unit, formation energy -1345 kcal/mol

### Ag2MgHo2W4O16
Space group P1 (No. 1), 25 atoms in the conventional cell
Cell: a = 7.103 Å, b = 7.175 Å, c = 7.581 Å, α = 95.68 °, β = 113.68 °, γ = 113.43 °
Ho ×1 at 0.9967 0.6975 0.3364
Ho ×1 at 0.0093 0.2876 0.7003
Mg ×1 at 0.5736 0.6319 0.9254
Ag ×1 at 0.5269 0.6805 0.5590
Ag ×1 at 0.4851 0.3340 0.2806
W ×1 at 0.9796 0.2122 0.2207
W ×1 at 0.0303 0.7740 0.7991
W ×1 at 0.4836 0.8579 0.1763
W ×1 at 0.5210 0.1507 0.8470
O ×1 at 0.7631 0.3540 0.1177
O ×1 at 0.2529 0.6393 0.9030
O ×1 at 0.2297 0.8904 0.6586
O ×1 at 0.7749 0.1129 0.3669
O ×1 at 0.6478 0.6903 0.2145
O ×1 at 0.3691 0.3236 0.7982
O ×1 at 0.3296 0.8018 0.3132
O ×1 at 0.6595 0.1913 0.6987
O ×1 at 0.8895 0.6871 0.9526
O ×1 at 0.0901 0.2906 0.0512
O ×1 at 0.0927 0.0382 0.3038
O ×1 at 0.8971 0.9386 0.7063
O ×1 at 0.6642 0.9648 0.9942
O ×1 at 0.3334 0.0198 0.0202
O ×1 at 0.8636 0.5396 0.5722
O ×1 at 0.1571 0.4538 0.4483
Volume 308.9 Å³ per formula unit, formation energy -1357 kcal/mol

### Ag2MgHo2W4O16
Space group P1 (No. 1), 25 atoms in the conventional cell
Cell: a = 7.147 Å, b = 7.578 Å, c = 7.698 Å, α = 119.19 °, β = 91.84 °, γ = 115.17 °
Ho ×1 at 0.2500 0.5794 0.2835
Ho ×1 at 0.7587 0.4844 0.7645
Mg ×1 at 0.8859 0.7440 0.3305
Ag ×1 at 0.2623 0.1131 0.7553
Ag ×1 at 0.8519 0.1157 0.3239
W ×1 at 0.2570 0.0239 0.2311
W ×1 at 0.7850 0.0112 0.7724
W ×1 at 0.5972 0.2555 0.1456
W ×1 at 0.3444 0.6729 0.8221
O ×1 at 0.3411 0.7525 0.0983
O ×1 at 0.6648 0.2274 0.8651
O ×1 at 0.4325 0.7495 0.6274
O ×1 at 0.5782 0.2459 0.3975
O ×1 at 0.5450 0.4847 0.1936
O ×1 at 0.4427 0.4797 0.7751
O ×1 at 0.9078 0.4692 0.2855
O ×1 at 0.0615 0.4851 0.6920
O ×1 at 0.0500 0.2509 0.9466
O ×1 at 0.9476 0.7689 0.0883
O ×1 at 0.2051 0.2567 0.3080
O ×1 at 0.8200 0.7697 0.7154
O ×1 at 0.2940 0.9690 0.9534
O ×1 at 0.6564 0.9821 0.9986
O ×1 at 0.7851 0.9684 0.5192
O ×1 at 0.2178 0.9170 0.4196
Volume 313.9 Å³ per formula unit, formation energy -1373 kcal/mol